Crystal structures (calculated, ±0.05 eV per atom)

SrTi4SnO12
Space group Amm2 (No. 38), 36 atoms in the conventional cell
Cell: a = 7.569 Å, b = 7.923 Å, c = 7.352 Å
Sr ×2 at 0.5000 0.5000 0.4653; neighbours 10 O at 2.46–2.84 Å
Ti ×8 at 0.2505 0.7268 0.7649; neighbours 6 O at 1.76–2.23 Å
Sn ×2 at 0.0000 0.5000 0.0527; neighbours 6 O at 1.97–2.31 Å
O ×4 at 0.2709 0.5000 0.1964; neighbours 2 Ti at 2.23 Å, 1 Sn at 2.31 Å, 1 Sr at 2.63 Å
O ×4 at 0.1791 0.5000 0.8393; neighbours 2 Ti at 1.95 Å, 1 Sn at 2.07 Å
O ×8 at 0.2467 0.8066 0.9876; neighbours 2 Ti at 1.76–2.06 Å, 1 Sr at 2.46 Å
O ×4 at 0.5000 0.7062 0.7437; neighbours 2 Ti at 1.90 Å, 2 Sr at 2.62–2.84 Å
O ×4 at 0.0000 0.2970 0.2067; neighbours 1 Sn at 1.97 Å, 2 Ti at 2.02 Å
Volume 220.5 Å³ per formula unit, formation energy -47.31 eV per formula unit

---

YbH2
Space group P6_3/mmc (No. 194), 6 atoms in the conventional cell
Cell: a = 3.765 Å, c = 5.255 Å
Yb ×2 at 0.3333 0.6667 0.2500; neighbours 11 H at 2.17–2.63 Å
H ×2 at 0.6667 0.3333 0.2500; neighbours 5 Yb at 2.17–2.63 Å
H ×2 at 0.0000 0.0000 0.0000; neighbours 6 Yb at 2.54 Å
Volume 32.2 Å³ per formula unit, formation energy -1.63 eV per formula unit
Same arrangement of atoms: BaH2, Rb2S, BaF2, Na2S

---

Mg14GaBi
Space group P-6m2 (No. 187), 16 atoms in the conventional cell
Cell: a = 6.333 Å, c = 10.357 Å
Mg ×3 at 0.9962 0.4981 0.0000; neighbours 10 Mg at 3.10–3.20 Å, 2 Ga at 3.17 Å
Mg ×3 at 0.9999 0.5000 0.5000; neighbours 10 Mg at 3.16–3.24 Å, 2 Bi at 3.17 Å
Mg ×6 at 0.1678 0.8322 0.2412; neighbours 10 Mg at 3.10–3.24 Å, 1 Ga at 3.10 Å, 1 Bi at 3.25 Å
Mg ×2 at 0.6667 0.3333 0.2508; neighbours 12 Mg at 3.16 Å
Ga ×1 at 0.0000 0.0000 0.0000; neighbours 12 Mg at 3.10–3.17 Å
Bi ×1 at 0.0000 0.0000 0.5000; neighbours 12 Mg at 3.17–3.25 Å
Volume 359.7 Å³ per formula unit, formation energy -0.54 eV per formula unit
Same arrangement of atoms: Mg14ZrSn, NaMg14W, Mg14YMn, Mg14AlBi

---

PbSeO4
Space group P2_1/c (No. 14), 24 atoms in the conventional cell
Cell: a = 6.909 Å, b = 7.368 Å, c = 8.708 Å, β = 127.39 °
Pb ×4 at 0.6868 0.6478 0.7838; neighbours 8 O at 2.54–2.79 Å
Se ×4 at 0.1845 0.6644 0.8043; neighbours 4 O at 1.63–1.65 Å
O ×4 at 0.9038 0.7079 0.6175; neighbours 1 Se at 1.64 Å, 2 Pb at 2.56–2.68 Å
O ×4 at 0.1545 0.6094 0.9730; neighbours 1 Se at 1.65 Å, 2 Pb at 2.54–2.60 Å
O ×4 at 0.3099 0.9962 0.2627; neighbours 1 Se at 1.63 Å, 2 Pb at 2.66–2.71 Å
O ×4 at 0.3644 0.6576 0.3811; neighbours 1 Se at 1.64 Å, 2 Pb at 2.58–2.79 Å
Volume 88.1 Å³ per formula unit, formation energy -6.41 eV per formula unit

---

EuCrSnNbO6
Space group F-43m (No. 216), 40 atoms in the conventional cell
Cell: a = 7.853 Å
Eu ×4 at 0.5000 0.5000 0.0000; neighbours 12 O at 2.78 Å
Nb ×4 at 0.7500 0.2500 0.2500; neighbours 6 O at 1.97 Å
Cr ×4 at 0.2500 0.2500 0.2500; neighbours 6 O at 1.96 Å
Sn ×4 at 0.5000 0.5000 0.5000; neighbours 12 O at 2.78 Å
O ×24 at 0.9994 0.7500 0.2500; neighbours 1 Cr at 1.96 Å, 1 Nb at 1.97 Å, 2 Sn at 2.78 Å, 2 Eu at 2.78 Å
Volume 121.1 Å³ per formula unit, formation energy -25.44 eV per formula unit
Same arrangement of atoms: SrNdHfVO6, BaSrSmBiO6, SrTbPrMnO6, SrEuYWO6

---

Li3V4P2O8F9
Space group P2_1/m (No. 11), 52 atoms in the conventional cell
Cell: a = 7.093 Å, b = 14.465 Å, c = 7.354 Å, β = 105.84 °
Li ×2 at 0.6453 0.7500 0.0078; neighbours 4 F at 1.94–2.08 Å
Li ×4 at 0.2425 0.4056 0.7693; neighbours 2 F at 1.78–2.35 Å, 1 O at 1.98 Å
V ×2 at 0.4845 0.7500 0.4200; neighbours 2 O at 1.93 Å, 4 F at 1.93–2.06 Å
V ×2 at 0.9886 0.2500 0.5576; neighbours 4 F at 1.91–2.07 Å, 2 O at 1.93 Å
V ×4 at 0.1551 0.3806 0.1955; neighbours 2 O at 1.91–1.94 Å, 4 F at 1.96–2.00 Å
P ×4 at 0.1771 0.9006 0.1948; neighbours 4 O at 1.52–1.55 Å
O ×4 at 0.3716 0.8477 0.2458; neighbours 1 P at 1.53 Å, 1 V at 1.93 Å
O ×4 at 0.2075 0.5040 0.2862; neighbours 1 P at 1.52 Å, 1 V at 1.91 Å
O ×4 at 0.9787 0.3502 0.7285; neighbours 1 P at 1.55 Å, 1 V at 1.93 Å, 1 Li at 1.98 Å
O ×4 at 0.0965 0.9075 0.9806; neighbours 1 P at 1.53 Å, 1 V at 1.94 Å
F ×2 at 0.2847 0.2500 0.6991; neighbours 2 V at 2.06–2.07 Å, 3 Li at 2.08–2.35 Å
F ×2 at 0.2877 0.7500 0.5572; neighbours 2 V at 1.91–1.93 Å
F ×4 at 0.3211 0.3823 0.0158; neighbours 2 Li at 1.78–1.94 Å, 1 V at 2.00 Å
F ×4 at 0.3840 0.3409 0.3962; neighbours 2 V at 1.93–1.96 Å
F ×2 at 0.1424 0.2500 0.1144; neighbours 1 Li at 1.95 Å, 2 V at 1.98 Å
F ×4 at 0.9834 0.8460 0.6158; neighbours 2 V at 1.93–1.97 Å
Volume 362.9 Å³ per formula unit, formation energy -73.80 eV per formula unit

* * *

Crystal structures (±0.03 eV per atom)

Ni11Fe14O32
Space group P1 (No. 1), 57 atoms in the conventional cell
Cell: a = 5.847 Å, b = 5.939 Å, c = 19.509 Å, α = 89.30 °, β = 81.43 °, γ = 60.62 °
Fe ×1 at 0.5160 0.7170 0.2449; neighbours 4 O at 1.87–1.91 Å
Fe ×1 at 0.6326 0.6805 0.0594; neighbours 4 O at 1.85–1.92 Å
Fe ×1 at 0.0732 0.7016 0.1538; neighbours 6 O at 1.97–2.05 Å
Fe ×1 at 0.1471 0.4040 0.3091; neighbours 4 O at 1.86–1.92 Å
Fe ×1 at 0.0495 0.4015 0.4951; neighbours 4 O at 1.81–1.96 Å, 1 Ni at 2.30 Å
Fe ×1 at 0.3180 0.3340 0.0266; neighbours 6 O at 1.98–2.04 Å
Fe ×1 at 0.5761 0.1983 0.1535; neighbours 6 O at 1.97–2.06 Å
Fe ×1 at 0.5878 0.2747 0.5602; neighbours 4 O at 1.80–2.00 Å, 1 Ni at 2.30 Å
Fe ×1 at 0.0866 0.9268 0.3956; neighbours 6 O at 1.95–2.14 Å
Fe ×1 at 0.4886 0.2708 0.7466; neighbours 4 O at 1.86–1.92 Å
Fe ×1 at 0.0034 0.9883 0.9946; neighbours 4 O at 1.88–1.91 Å
Fe ×1 at 0.5444 0.7515 0.6611; neighbours 6 O at 1.91–2.20 Å
Fe ×1 at 0.5626 0.9647 0.8991; neighbours 6 O at 1.91–2.09 Å
Fe ×1 at 0.0577 0.4706 0.8998; neighbours 6 O at 1.91–2.10 Å
Ni ×1 at 0.0744 0.1987 0.1523; neighbours 6 O at 2.03–2.07 Å
Ni ×1 at 0.5814 0.4352 0.4013; neighbours 6 O at 2.02–2.16 Å
Ni ×1 at 0.5908 0.9271 0.3975; neighbours 6 O at 1.98–2.16 Å
Ni ×1 at 0.8267 0.0689 0.2766; neighbours 6 O at 2.02–2.08 Å
Ni ×1 at 0.8184 0.8383 0.5272; neighbours 6 O at 2.00–2.11 Å, 2 Fe at 2.30 Å
Ni ×1 at 0.0547 0.2437 0.6534; neighbours 6 O at 1.97–2.19 Å
Ni ×1 at 0.0479 0.7496 0.6573; neighbours 6 O at 1.99–2.18 Å
Ni ×1 at 0.3190 0.8391 0.5270; neighbours 6 O at 1.92–2.14 Å
Ni ×1 at 0.1180 0.9536 0.8090; neighbours 4 O at 1.94 Å
Ni ×1 at 0.5612 0.4719 0.9028; neighbours 6 O at 2.00–2.09 Å
Ni ×1 at 0.8089 0.6039 0.7793; neighbours 6 O at 2.03–2.11 Å
O ×1 at 0.9650 0.5117 0.0915; neighbours 3 Fe at 1.90–2.03 Å, 1 Ni at 2.07 Å
O ×1 at 0.2079 0.3856 0.2093; neighbours 3 Fe at 1.92–2.02 Å, 1 Ni at 2.05 Å
O ×1 at 0.4377 0.5068 0.0919; neighbours 4 Fe at 1.92–2.06 Å
O ×1 at 0.4404 0.0385 0.0906; neighbours 3 Fe at 1.91–2.03 Å, 1 Ni at 2.05 Å
O ×1 at 0.7072 0.3655 0.2112; neighbours 2 Fe at 1.89–1.97 Å, 2 Ni at 2.03–2.05 Å
O ×1 at 0.4720 0.2413 0.3406; neighbours 1 Fe at 1.86 Å, 3 Ni at 2.02 Å
O ×1 at 0.7089 0.8878 0.2103; neighbours 3 Fe at 1.91–2.01 Å, 1 Ni at 2.08 Å
O ×1 at 0.7138 0.1232 0.4618; neighbours 2 Fe at 2.00–2.12 Å, 3 Ni at 2.01–2.14 Å
O ×1 at 0.9514 0.2377 0.3414; neighbours 2 Fe at 1.89–1.98 Å, 2 Ni at 2.04 Å
O ×1 at 0.9417 0.0114 0.0939; neighbours 3 Fe at 1.91–2.04 Å, 1 Ni at 2.07 Å
O ×1 at 0.1898 0.8843 0.2111; neighbours 2 Fe at 1.89–1.97 Å, 2 Ni at 2.05–2.07 Å
O ×1 at 0.9546 0.7605 0.3397; neighbours 2 Fe at 1.90–1.95 Å, 2 Ni at 2.01–2.07 Å
O ×1 at 0.9319 0.0524 0.5841; neighbours 1 Fe at 1.92 Å, 4 Ni at 2.09–2.18 Å
O ×1 at 0.2320 0.0763 0.4539; neighbours 2 Fe at 1.81–1.96 Å, 2 Ni at 1.93–1.98 Å
O ×1 at 0.1853 0.9371 0.7084; neighbours 1 Fe at 1.91 Å, 3 Ni at 1.94–2.01 Å
O ×1 at 0.1969 0.6288 0.4674; neighbours 2 Fe at 1.96–2.14 Å, 3 Ni at 2.09–2.16 Å
O ×1 at 0.4529 0.7426 0.3424; neighbours 2 Fe at 1.87–1.98 Å, 2 Ni at 2.02–2.04 Å
O ×1 at 0.4413 0.0486 0.5850; neighbours 2 Fe at 1.94–2.20 Å, 3 Ni at 2.07–2.19 Å
O ×1 at 0.7068 0.6237 0.4686; neighbours 1 Fe at 1.93 Å, 4 Ni at 2.11–2.16 Å
O ×1 at 0.4060 0.6006 0.5992; neighbours 2 Fe at 1.80–1.99 Å, 2 Ni at 1.92–1.99 Å
O ×1 at 0.6840 0.9152 0.7146; neighbours 2 Fe at 1.90–1.94 Å, 2 Ni at 2.00–2.11 Å
O ×1 at 0.4508 0.7815 0.8452; neighbours 1 Fe at 1.91 Å, 3 Ni at 1.94–2.05 Å
O ×1 at 0.6916 0.6579 0.9632; neighbours 3 Fe at 1.85–2.08 Å, 1 Ni at 2.08 Å
O ×1 at 0.6840 0.4369 0.7127; neighbours 2 Fe at 1.89–1.97 Å, 2 Ni at 2.05 Å
O ×1 at 0.9234 0.7799 0.8476; neighbours 2 Fe at 1.95 Å, 2 Ni at 1.95–2.07 Å
O ×1 at 0.9252 0.5522 0.5915; neighbours 2 Fe at 1.96–2.18 Å, 3 Ni at 2.00–2.16 Å
O ×1 at 0.9231 0.3126 0.8448; neighbours 1 Fe at 1.91 Å, 3 Ni at 1.94–2.03 Å
O ×1 at 0.1656 0.4360 0.7139; neighbours 1 Fe at 1.86 Å, 3 Ni at 2.02–2.04 Å
O ×1 at 0.1943 0.6308 0.9665; neighbours 3 Fe at 1.89–2.08 Å, 1 Ni at 2.07 Å
O ×1 at 0.1966 0.1626 0.9650; neighbours 4 Fe at 1.90–2.10 Å
O ×1 at 0.4282 0.2849 0.8462; neighbours 3 Fe at 1.92–2.01 Å, 1 Ni at 2.05 Å
O ×1 at 0.6690 0.1585 0.9655; neighbours 3 Fe at 1.88–2.09 Å, 1 Ni at 2.09 Å
Volume 582.3 Å³ per formula unit, formation energy -85.24 eV per formula unit

Ni3As2O8
Space group P2_1/c (No. 14), 52 atoms in the conventional cell
Cell: a = 5.745 Å, b = 9.512 Å, c = 10.139 Å, β = 93.00 °
Ni ×4 at 0.3837 0.8651 0.5341; neighbours 6 O at 1.97–2.13 Å
Ni ×4 at 0.1419 0.8633 0.7839; neighbours 6 O at 2.02–2.20 Å
Ni ×4 at 0.8599 0.6225 0.5576; neighbours 6 O at 1.99–2.19 Å
As ×4 at 0.8662 0.8434 0.3814; neighbours 4 O at 1.67–1.73 Å
As ×4 at 0.3739 0.9444 0.2044; neighbours 4 O at 1.69–1.73 Å
O ×4 at 0.6182 0.0070 0.6354; neighbours 1 As at 1.69 Å, 2 Ni at 2.11–2.13 Å
O ×4 at 0.6132 0.4950 0.6323; neighbours 1 As at 1.69 Å, 2 Ni at 2.04 Å
O ×4 at 0.3670 0.7327 0.6942; neighbours 1 As at 1.69 Å, 2 Ni at 2.04–2.06 Å
O ×4 at 0.8735 0.9884 0.8771; neighbours 1 As at 1.73 Å, 3 Ni at 2.07–2.20 Å
O ×4 at 0.1314 0.5190 0.1181; neighbours 1 As at 1.67 Å, 2 Ni at 2.02–2.04 Å
O ×4 at 0.8836 0.7752 0.2288; neighbours 1 As at 1.69 Å, 2 Ni at 1.99–2.04 Å
O ×4 at 0.1027 0.7554 0.4537; neighbours 1 As at 1.73 Å, 3 Ni at 2.05–2.19 Å
O ×4 at 0.6543 0.7329 0.9645; neighbours 1 As at 1.68 Å, 2 Ni at 1.97–2.02 Å
Volume 138.3 Å³ per formula unit, formation energy -18.90 eV per formula unit

K4XeO15
Space group Pca2_1 (No. 29), 80 atoms in the conventional cell
Cell: a = 12.384 Å, b = 8.020 Å, c = 16.828 Å
K ×4 at 0.4931 0.9381 0.3836; neighbours 8 O at 2.57–3.26 Å
K ×4 at 0.7557 0.6372 0.9569; neighbours 9 O at 2.70–3.09 Å
K ×4 at 0.7048 0.1313 0.0184; neighbours 11 O at 2.62–3.45 Å
K ×4 at 0.5009 0.5910 0.0879; neighbours 9 O at 2.59–3.41 Å
Xe ×4 at 0.6026 0.3347 0.2980
O ×4 at 0.8043 0.1084 0.1988; neighbours 1 O at 1.20 Å, 1 K at 3.28 Å
O ×4 at 0.2212 0.2579 0.2330; neighbours 1 O at 1.21 Å
O ×4 at 0.5195 0.6425 0.4647; neighbours 1 O at 1.35 Å, 4 K at 2.75–3.44 Å
O ×4 at 0.6872 0.4235 0.0887; neighbours 1 O at 1.33 Å, 3 K at 2.63–2.93 Å
O ×4 at 0.2993 0.0761 0.3793; neighbours 1 O at 1.33 Å, 3 K at 2.64–2.87 Å
O ×4 at 0.3731 0.1626 0.0880; neighbours 1 O at 1.20 Å, 2 K at 3.09–3.36 Å
O ×4 at 0.3915 0.8410 0.2193; neighbours 1 O at 1.20 Å, 2 K at 3.14–3.28 Å
O ×4 at 0.6283 0.7817 0.2433; neighbours 1 O at 1.21 Å, 2 K at 3.15–3.41 Å
O ×4 at 0.3616 0.6442 0.3980; neighbours 1 O at 1.34 Å, 3 K at 2.83–2.88 Å
O ×4 at 0.5571 0.7992 0.6343; neighbours 1 O at 1.20 Å, 1 K at 3.30 Å
O ×4 at 0.7929 0.4134 0.0740; neighbours 1 O at 1.33 Å, 3 K at 2.59–2.70 Å
O ×4 at 0.5595 0.4484 0.9298; neighbours 2 O at 1.34 Å, 4 K at 2.90–3.45 Å
O ×4 at 0.0371 0.1038 0.0241; neighbours 1 O at 1.34 Å, 3 K at 2.71–2.81 Å
O ×4 at 0.8013 0.9477 0.9047; neighbours 1 O at 1.33 Å, 3 K at 2.57–2.70 Å
O ×4 at 0.6292 0.8355 0.0544; neighbours 1 O at 1.34 Å, 3 K at 2.59–2.77 Å
Volume 417.8 Å³ per formula unit, formation energy -10.28 eV per formula unit

FeO2
Space group P6_3/mmc (No. 194), 6 atoms in the conventional cell
Cell: a = 2.809 Å, c = 11.351 Å
Fe ×2 at 0.3333 0.6667 0.2500; neighbours 2 O at 1.60 Å
O ×4 at 0.6667 0.3333 0.8909; neighbours 1 Fe at 1.60 Å
Volume 38.8 Å³ per formula unit, formation energy 0.30 eV per formula unit
Same arrangement of atoms: CoO2